## Relaxed crystal structures (computed, machine-learned potential, ±0.7 kcal/mol per atom)

Li4Mn3Fe2NbP6O24
Space group P1 (No. 1), 40 atoms in the conventional cell
Cell: a = 8.189 Å, b = 8.315 Å, c = 8.449 Å, α = 61.90 °, β = 65.44 °, γ = 64.97 °
Li ×1 at 0.7691 0.7467 0.3809; neighbours 6 O at 1.98–2.35 Å
Li ×1 at 0.1498 0.3007 0.5957; neighbours 5 O at 1.99–2.32 Å
Li ×1 at 0.2777 0.5806 0.8906; neighbours 4 O at 1.89–1.98 Å
Li ×1 at 0.1476 0.8947 0.3003; neighbours 4 O at 1.92–2.39 Å
Mn ×1 at 0.5232 0.1493 0.1428; neighbours 6 O at 2.05–2.41 Å
Mn ×1 at 0.9844 0.3520 0.3049; neighbours 6 O at 2.07–2.67 Å
Mn ×1 at 0.9928 0.6922 0.6957; neighbours 6 O at 2.05–2.67 Å
Nb ×1 at 0.4530 0.8717 0.8670; neighbours 7 O at 2.02–2.24 Å
Fe ×1 at 0.9182 0.1164 0.0224; neighbours 5 O at 2.03–2.24 Å
Fe ×1 at 0.5237 0.4910 0.4827; neighbours 6 O at 1.99–2.58 Å
P ×1 at 0.8143 0.7466 0.0462; neighbours 4 O at 1.52–1.55 Å
P ×1 at 0.2400 0.2190 0.9324; neighbours 4 O at 1.50–1.57 Å
P ×1 at 0.2527 0.5375 0.2520; neighbours 4 O at 1.53–1.57 Å
P ×1 at 0.3017 0.9204 0.5309; neighbours 4 O at 1.52–1.56 Å
P ×1 at 0.7255 0.0877 0.4499; neighbours 4 O at 1.53–1.55 Å
P ×1 at 0.7192 0.4697 0.7701; neighbours 4 O at 1.52 Å
O ×1 at 0.1622 0.1186 0.4935; neighbours 1 P at 1.53 Å, 1 Li at 2.02 Å, 1 Mn at 2.25 Å
O ×1 at 0.0691 0.2223 0.1047; neighbours 1 P at 1.55 Å, 1 Mn at 2.15 Å, 1 Fe at 2.24 Å, 1 Li at 2.39 Å
O ×1 at 0.7017 0.1699 0.2534; neighbours 1 P at 1.53 Å, 1 Fe at 2.10 Å, 1 Mn at 2.13 Å
O ×1 at 0.0443 0.5516 0.3459; neighbours 1 P at 1.53 Å, 1 Mn at 2.12 Å, 2 Li at 2.15–2.32 Å
O ×1 at 0.5490 0.0456 0.6055; neighbours 1 P at 1.53 Å, 1 Nb at 2.02 Å
O ×1 at 0.7632 0.2367 0.4773; neighbours 1 P at 1.53 Å, 1 Mn at 2.07 Å, 1 Fe at 2.20 Å
O ×1 at 0.7124 0.2642 0.8867; neighbours 1 P at 1.53 Å, 1 Fe at 2.05 Å, 1 Mn at 2.12 Å
O ×1 at 0.6636 0.5422 0.5919; neighbours 1 P at 1.52 Å, 1 Li at 1.98 Å, 1 Fe at 2.00 Å
O ×1 at 0.4098 0.0634 0.0020; neighbours 1 P at 1.55 Å, 1 Nb at 2.21 Å, 1 Mn at 2.25 Å
O ×1 at 0.7348 0.5984 0.2249; neighbours 1 P at 1.53 Å, 1 Fe at 2.21 Å, 1 Mn at 2.26 Å, 1 Li at 2.34 Å
O ×1 at 0.1958 0.1208 0.8416; neighbours 1 P at 1.57 Å, 1 Li at 1.99 Å, 1 Fe at 2.15 Å, 1 Nb at 2.24 Å
O ×1 at 0.3204 0.4135 0.1357; neighbours 1 P at 1.53 Å, 1 Li at 1.95 Å, 2 Mn at 2.11–2.67 Å
O ×1 at 0.5841 0.5949 0.8852; neighbours 1 P at 1.53 Å, 1 Nb at 2.05 Å
O ×1 at 0.8104 0.9025 0.0979; neighbours 1 P at 1.54 Å, 1 Fe at 2.03 Å, 1 Li at 2.07 Å, 1 Mn at 2.41 Å
O ×1 at 0.2844 0.4026 0.7973; neighbours 1 P at 1.50 Å, 1 Li at 1.95 Å, 1 Fe at 2.55 Å, 1 Mn at 2.67 Å
O ×1 at 0.7089 0.8267 0.8969; neighbours 1 P at 1.55 Å, 1 Nb at 2.07 Å, 1 Mn at 2.42 Å
O ×1 at 0.3498 0.4495 0.4063; neighbours 1 P at 1.53 Å, 1 Fe at 1.99 Å, 1 Li at 2.11 Å
O ×1 at 0.2759 0.7418 0.1283; neighbours 1 P at 1.57 Å, 1 Li at 2.04 Å, 1 Nb at 2.14 Å
O ×1 at 0.2358 0.7776 0.5189; neighbours 1 P at 1.55 Å, 1 Li at 1.92 Å, 1 Mn at 2.10 Å, 1 Fe at 2.58 Å
O ×1 at 0.4904 0.9223 0.3881; neighbours 1 P at 1.52 Å, 1 Mn at 2.05 Å, 1 Li at 2.12 Å
O ×1 at 0.9212 0.4680 0.7288; neighbours 1 P at 1.54 Å, 1 Mn at 2.05 Å, 1 Li at 2.06 Å
O ×1 at 0.3189 0.8345 0.7336; neighbours 1 P at 1.56 Å, 1 Li at 1.98 Å, 1 Nb at 2.05 Å
O ×1 at 0.0135 0.6549 0.9516; neighbours 1 P at 1.52 Å, 1 Li at 1.89 Å, 1 Mn at 2.10 Å
O ×1 at 0.8874 0.9016 0.4625; neighbours 1 P at 1.55 Å, 2 Li at 1.99–2.35 Å, 1 Mn at 2.14 Å
Volume 442.7 Å³ per formula unit, formation energy -2254 kcal/mol

---

Li4Ni2Mn3Fe3O16
Space group Cm (No. 8), 56 atoms in the conventional cell
Cell: a = 9.758 Å, b = 5.651 Å, c = 9.429 Å, β = 90.07 °
Li ×2 at 0.1657 0.5000 0.8921; neighbours 4 O at 1.87–2.02 Å
Li ×2 at 0.5035 0.5000 0.9982; neighbours 4 O at 1.74–1.87 Å
Li ×2 at 0.5013 0.5000 0.4974; neighbours 4 O at 1.75–1.87 Å
Li ×2 at 0.8321 0.5000 0.3920; neighbours 4 O at 1.89–2.02 Å
Mn ×2 at 0.3312 0.5000 0.2147; neighbours 6 O at 1.89–1.92 Å
Mn ×4 at 0.9148 0.2531 0.7149; neighbours 6 O at 1.89–1.91 Å, 1 Mn at 2.79 Å
Fe ×4 at 0.0844 0.2542 0.2141; neighbours 6 O at 1.88–1.90 Å
Fe ×2 at 0.6681 0.5000 0.7142; neighbours 6 O at 1.88–1.91 Å
Ni ×2 at 0.1665 0.5000 0.4892; neighbours 6 O at 2.02–2.10 Å
Ni ×2 at 0.8336 0.5000 0.9892; neighbours 6 O at 2.03–2.09 Å
O ×4 at 0.0805 0.2374 0.6070; neighbours 1 Li at 1.86 Å, 1 Fe at 1.88 Å, 1 Mn at 1.91 Å, 1 Ni at 2.04 Å
O ×2 at 0.0166 0.5000 0.3298; neighbours 2 Fe at 1.89 Å, 1 Li at 1.89 Å, 1 Ni at 2.10 Å
O ×2 at 0.1669 0.5000 0.1066; neighbours 1 Mn at 1.90 Å, 2 Fe at 1.90 Å, 1 Li at 2.02 Å
O ×2 at 0.5005 0.5000 0.3123; neighbours 1 Li at 1.75 Å, 1 Mn at 1.89 Å, 2 Fe at 1.90 Å
O ×2 at 0.4991 0.5000 0.8132; neighbours 1 Li at 1.74 Å, 2 Mn at 1.89 Å, 1 Fe at 1.90 Å
O ×4 at 0.2405 0.2754 0.3303; neighbours 1 Fe at 1.88 Å, 1 Li at 1.89 Å, 1 Mn at 1.89 Å, 1 Ni at 2.09 Å
O ×2 at 0.6607 0.5000 0.1091; neighbours 1 Li at 1.86 Å, 2 Fe at 1.90 Å, 1 Ni at 2.03 Å
O ×2 at 0.3411 0.5000 0.6052; neighbours 1 Li at 1.87 Å, 2 Mn at 1.91 Å, 1 Ni at 2.02 Å
O ×4 at 0.7569 0.2763 0.8307; neighbours 1 Fe at 1.88 Å, 1 Li at 1.89 Å, 1 Mn at 1.89 Å, 1 Ni at 2.09 Å
O ×2 at 0.8336 0.5000 0.6067; neighbours 2 Mn at 1.90 Å, 1 Fe at 1.91 Å, 1 Li at 2.02 Å
O ×4 at 0.9223 0.2394 0.1062; neighbours 1 Li at 1.87 Å, 1 Fe at 1.88 Å, 1 Mn at 1.92 Å, 1 Ni at 2.03 Å
O ×2 at 0.9827 0.5000 0.8313; neighbours 1 Li at 1.87 Å, 2 Mn at 1.89 Å, 1 Ni at 2.08 Å
Volume 260.0 Å³ per formula unit, formation energy -1115 kcal/mol

---

Li4Ni3Mn2FeP6O24
Space group P1 (No. 1), 40 atoms in the conventional cell
Cell: a = 8.201 Å, b = 8.203 Å, c = 8.573 Å, α = 93.27 °, β = 118.13 °, γ = 116.45 °
Li ×1 at 0.5053 0.2644 0.3606; neighbours 5 O at 1.93–2.21 Å
Li ×1 at 0.4841 0.7236 0.6299; neighbours 5 O at 1.98–2.35 Å
Li ×1 at 0.1333 0.4154 0.8927; neighbours 5 O at 2.00–2.28 Å
Li ×1 at 0.8895 0.0178 0.3051; neighbours 4 O at 1.96–2.38 Å
Mn ×1 at 0.9981 0.9816 0.9971; neighbours 6 O at 2.06–2.43 Å
Mn ×1 at 0.9916 0.5032 0.4876; neighbours 6 O at 1.90–2.40 Å
Fe ×1 at 0.6932 0.1379 0.8466; neighbours 6 O at 1.85–2.17 Å
Ni ×1 at 0.3058 0.8624 0.1515; neighbours 6 O at 1.94–2.16 Å
Ni ×1 at 0.6956 0.6354 0.3385; neighbours 6 O at 2.01–2.21 Å
Ni ×1 at 0.3040 0.3597 0.6765; neighbours 5 O at 1.97–2.10 Å
P ×1 at 0.5320 0.7678 0.9705; neighbours 4 O at 1.49–1.58 Å
P ×1 at 0.2004 0.4478 0.2450; neighbours 4 O at 1.51–1.58 Å
P ×1 at 0.7871 0.0763 0.5354; neighbours 4 O at 1.50–1.60 Å
P ×1 at 0.2062 0.9289 0.4604; neighbours 4 O at 1.52–1.57 Å
P ×1 at 0.7996 0.5451 0.7475; neighbours 4 O at 1.52–1.58 Å
P ×1 at 0.4668 0.2507 0.0329; neighbours 4 O at 1.51–1.54 Å
O ×1 at 0.7796 0.9031 0.4555; neighbours 1 P at 1.50 Å, 1 Li at 1.96 Å, 1 Ni at 2.01 Å
O ×1 at 0.6749 0.7110 0.1136; neighbours 1 P at 1.51 Å, 1 Ni at 2.01 Å, 1 Li at 2.23 Å
O ×1 at 0.1492 0.9009 0.2595; neighbours 1 P at 1.53 Å, 1 Ni at 2.01 Å, 1 Mn at 2.30 Å
O ×1 at 0.4080 0.4459 0.3191; neighbours 1 P at 1.52 Å, 1 Li at 1.96 Å, 1 Ni at 2.08 Å
O ×1 at 0.4190 0.9436 0.6009; neighbours 1 P at 1.53 Å, 1 Fe at 2.00 Å, 1 Li at 2.09 Å
O ×1 at 0.0266 0.7428 0.4587; neighbours 1 P at 1.57 Å, 1 Mn at 1.90 Å, 1 Ni at 2.08 Å
O ×1 at 0.9943 0.7439 0.8877; neighbours 1 P at 1.52 Å, 1 Mn at 2.10 Å, 1 Ni at 2.16 Å
O ×1 at 0.8033 0.5159 0.5656; neighbours 1 P at 1.58 Å, 1 Mn at 1.99 Å, 1 Li at 2.09 Å, 1 Ni at 2.21 Å
O ×1 at 0.4963 0.8939 0.0663; neighbours 1 P at 1.49 Å, 1 Ni at 1.94 Å
O ×1 at 0.6770 0.3992 0.2243; neighbours 1 P at 1.54 Å, 1 Ni at 2.03 Å, 1 Mn at 2.19 Å, 1 Li at 2.21 Å
O ×1 at 0.6723 0.8913 0.8961; neighbours 1 P at 1.58 Å, 1 Li at 1.98 Å, 1 Fe at 2.04 Å, 1 Mn at 2.10 Å
O ×1 at 0.2073 0.5878 0.1385; neighbours 1 P at 1.51 Å, 1 Ni at 2.00 Å, 1 Li at 2.12 Å
O ×1 at 0.8197 0.3835 0.8154; neighbours 1 P at 1.52 Å, 1 Fe at 1.92 Å, 1 Li at 2.21 Å
O ×1 at 0.3210 0.1030 0.0850; neighbours 1 P at 1.54 Å, 1 Li at 2.03 Å, 1 Ni at 2.05 Å, 1 Mn at 2.06 Å
O ×1 at 0.3154 0.6019 0.7897; neighbours 1 P at 1.56 Å, 1 Ni at 2.10 Å, 2 Li at 2.17–2.35 Å, 1 Mn at 2.40 Å
O ×1 at 0.5299 0.1712 0.9224; neighbours 1 P at 1.51 Å, 1 Fe at 1.85 Å
O ×1 at 0.1887 0.5069 0.4164; neighbours 1 P at 1.58 Å, 1 Mn at 1.97 Å, 1 Li at 2.00 Å
O ×1 at 0.9973 0.2396 0.1148; neighbours 1 P at 1.56 Å, 1 Fe at 2.17 Å, 1 Mn at 2.30 Å
O ×1 at 0.9730 0.2656 0.5403; neighbours 1 P at 1.60 Å, 1 Mn at 1.98 Å, 1 Ni at 2.09 Å, 1 Li at 2.38 Å
O ×1 at 0.5813 0.0739 0.4109; neighbours 1 P at 1.50 Å, 1 Li at 1.93 Å, 1 Ni at 2.10 Å
O ×1 at 0.5873 0.5283 0.6978; neighbours 1 P at 1.52 Å, 1 Ni at 2.01 Å, 1 Li at 2.11 Å
O ×1 at 0.8575 0.0978 0.7412; neighbours 1 P at 1.55 Å, 1 Fe at 2.06 Å, 1 Li at 2.28 Å, 1 Mn at 2.43 Å
O ×1 at 0.3330 0.3285 0.9126; neighbours 1 P at 1.52 Å, 1 Ni at 1.97 Å, 1 Li at 2.00 Å
O ×1 at 0.1954 0.1024 0.5131; neighbours 1 P at 1.52 Å, 1 Ni at 2.00 Å, 1 Li at 2.01 Å
Volume 428.6 Å³ per formula unit, formation energy -2090 kcal/mol